# Mixtures of solids and their lowest-energy products at 0 K (computed)

BF3 + 3 Na -> B + 3 NaF   -560 ± 13 kJ/mol
2 K2O + 2 PtO2 -> KO2 + K3Pt2O4   -237 ± 19 kJ/mol
3 Cs2S + 2 La -> 5 Cs + LaS + CsLaS2   -211 ± 40 kJ/mol

Tb2S3 + Co: no products of lower energy found

BeF2 + ErF3: no products of lower energy found

MnI2 + Bi: no products of lower energy found

MnTe + Os: no products of lower energy found

TlBr3 + IrBr3: no products of lower energy found

IrI3 + 3 Ag → Ir + 3 AgI
Formation energies (eV): IrI3 -0.718; Ag 0.000; Ir 0.000; AgI -0.646.
ΔE = 1×(0.000) + 3×(-0.646) − 1×(-0.718) − 3×(0.000) ≈ -1.22 ± 0.14 eV

Ac2O3 + Yb2O3: no products of lower energy found

TcCl4 + 2 Cd → Tc + 2 CdCl2
Formation energies (eV): TcCl4 -4.031; Cd 0.000; Tc 0.000; CdCl2 -4.087.
ΔE = 1×(0.000) + 2×(-4.087) − 1×(-4.031) − 2×(0.000) ≈ -4.14 ± 0.14 eV

PmN + P3N5: no products of lower energy found

PbF4 + LaF3: no products of lower energy found

CrCl3 + AcCl3: no products of lower energy found

PbSe + Na2Se: no products of lower energy found

10 CeSe2 + Hg -> Ce10Se19 + HgSe   -0.23 ± 1.2 eV
SrCl2 + Pd: no products of lower energy found

ZrI4 + NaI: no products of lower energy found

Nd2S3 + H2S: no products of lower energy found

BiF3 + CrF3: no products of lower energy found
18 PdTe2 + 35 Ce2Te3 → 7 Ce10Te19 + 2 Pd9Te4   -121 ± 30 kcal/mol
20 Bi2Se3 + 30 Ce → 36 Bi + Bi4Se3 + 3 Ce10Se19   -3389 ± 40 kcal/mol
NiO + Pd: no products of lower energy found
PbBr2 + BeBr2: no products of lower energy found
BiCl3 + Nd → Bi + NdCl3   -155 ± 2 kcal/mol
Na2Se + Ag2Se: no products of lower energy found
2 BI3 + 3 Cd → 2 B + 3 CdI2   -128 ± 5 kcal/mol
TmN + YN: no products of lower energy found
TmI3 + Pd: no products of lower energy found